# UCoGe polymorphs (computed, ±7 meV/atom)

A) P6_3/mmc, 52.5 Å³ per formula unit, energy above the lowest 42 meV/atom
   U: 6 Co at 2.97 Å, 6 Ge at 2.97 Å, 8 U at 3.47–4.18 Å
   Co: 3 Ge at 2.41 Å, 6 U at 2.97 Å
   Ge: 3 Co at 2.41 Å, 6 U at 2.97 Å
B) Pnma, 51.3 Å³ per formula unit, energy above the lowest 0 meV/atom
   U: 6 Co at 2.76–3.15 Å, 6 Ge at 2.95–3.04 Å, 8 U at 3.48–4.73 Å
   Co: 4 Ge at 2.44–2.68 Å, 6 U at 2.76–3.15 Å
   Ge: 4 Co at 2.44–2.68 Å, 6 U at 2.95–3.04 Å


# Crystal structure (±0.04 eV/atom)

### UGeO2
Space group P1 (No. 1), 16 atoms in the conventional cell
Cell: a = 7.102 Å, b = 7.140 Å, c = 7.186 Å, α = 64.57 °, β = 62.85 °, γ = 66.85 °
U ×1 at 0.8839 0.4329 0.3798; neighbours 6 O at 2.20–2.50 Å, 1 Ge at 3.17 Å
U ×1 at 0.4512 0.3187 0.3606; neighbours 6 O at 2.17–2.62 Å, 2 Ge at 2.92–3.03 Å
U ×1 at 0.3851 0.8291 0.3930; neighbours 5 O at 2.18–2.40 Å, 1 Ge at 3.12 Å
U ×1 at 0.3817 0.3628 0.8611; neighbours 6 O at 2.15–2.38 Å
Ge ×1 at 0.2021 0.8325 0.0672; neighbours 1 O at 1.97 Å, 2 Ge at 2.46–2.53 Å
Ge ×1 at 0.9985 0.9805 0.8030; neighbours 1 O at 2.05 Å, 2 Ge at 2.53–2.57 Å
Ge ×1 at 0.8498 0.2770 0.9818; neighbours 1 O at 1.94 Å, 2 Ge at 2.57–2.59 Å, 1 U at 2.92 Å
Ge ×1 at 0.8182 0.9233 0.3023; neighbours 2 Ge at 2.46–2.59 Å, 3 U at 3.03–3.17 Å
O ×1 at 0.1792 0.1465 0.5008; neighbours 1 Ge at 2.05 Å, 3 U at 2.30–2.47 Å
O ×1 at 0.2461 0.5214 0.1441; neighbours 1 Ge at 1.97 Å, 3 U at 2.26–2.50 Å
O ×1 at 0.2485 0.5178 0.5755; neighbours 3 U at 2.17–2.37 Å
O ×1 at 0.6260 0.5899 0.2341; neighbours 3 U at 2.18–2.34 Å
O ×1 at 0.5580 0.6033 0.6300; neighbours 3 U at 2.15–2.44 Å
O ×1 at 0.6419 0.2288 0.5764; neighbours 3 U at 2.24–2.31 Å
O ×1 at 0.4900 0.1043 0.1209; neighbours 3 U at 2.17–2.62 Å
O ×1 at 0.0399 0.3311 0.0693; neighbours 1 Ge at 1.94 Å, 2 U at 2.24–2.29 Å
Volume 71.0 Å³ per formula unit, formation energy −2.186 eV/atom